# Sr polymorphs (computed, ±0.15 kcal/mol)

a) I4/mmm, 54.4 Å³ per formula unit, relative energy 0.0 kcal/mol
   Sr: 12 Sr at 4.24 Å
b) P6_3/mmc, 55.0 Å³ per formula unit, relative energy 0.1 kcal/mol
   Sr: 12 Sr at 4.25–4.28 Å
c) Fm-3m, 54.4 Å³ per formula unit, relative energy 0.0 kcal/mol
   Sr: 12 Sr at 4.25 Å


# Sr10CoFe4Mo5O30 polymorphs (±7 meV/atom)

a) I4/m, 604.4 Å³ per formula unit, energy above the lowest 0 meV/atom; a = 12.362 Å, c = 7.910 Å
   Sr: 12 O at 2.60–2.97 Å
   Fe: 6 O at 2.00–2.02 Å
   Co: 6 O at 2.04 Å
   Mo: 6 O at 1.89–1.94 Å
   O: 1 Mo at 1.89–1.94 Å, 0 to 1 Fe at 2.00–2.02 Å, 4 Sr at 2.60–2.97 Å, 0 to 1 Co at 2.04 Å
b) P-1, 604.4 Å³ per formula unit, energy above the lowest 0 meV/atom; a = 7.817 Å, b = 9.594 Å, c = 9.651 Å, α = 80.0 °, β = 66.1 °, γ = 66.0 °
   Sr: 12 O at 2.60–2.98 Å
   Fe: 6 O at 2.00–2.03 Å
   Co: 6 O at 2.04 Å
   Mo: 6 O at 1.89–1.95 Å
   O: 1 Mo at 1.89–1.95 Å, 0 to 1 Fe at 2.00–2.03 Å, 4 Sr at 2.60–2.98 Å, 0 to 1 Co at 2.04 Å


# Sr10P6BrO24F polymorphs (±6 kcal/mol)

A) P3, 598.6 Å³ per formula unit, relative energy 7.7 kcal/mol; a = 9.781 Å, c = 7.226 Å
   Sr: 6 to 9 O at 2.42–3.36 Å, 0 to 1 Br at 2.97–3.27 Å, 0 to 1 F at 2.48 Å
   P: 4 O at 1.53 Å
   Br: 6 Sr at 2.97–3.27 Å
   O: 1 P at 1.53 Å, 3 to 4 Sr at 2.42–3.36 Å
   F: 3 Sr at 2.48 Å

B) P2_1/m, 599.4 Å³ per formula unit, relative energy 0.0 kcal/mol; a = 9.794 Å, b = 7.218 Å, c = 16.957 Å, β = 90.0 °
   Sr: 6 to 9 O at 2.39–2.96 Å, 0 to 2 Br at 3.11–3.16 Å, 0 to 1 F at 2.39–2.41 Å
   P: 4 O at 1.53 Å
   Br: 6 Sr at 3.11–3.16 Å
   O: 1 P at 1.53 Å, 3 Sr at 2.39–2.96 Å
   F: 3 Sr at 2.39–2.41 Å


# Sr10Zn9Mn5As10O10 polymorphs (±7 kcal/mol)

a) P1, 902.4 Å³ per formula unit, relative energy 29.4 kcal/mol; a = 9.603 Å, b = 9.869 Å, c = 11.356 Å, α = 73.7 °, β = 68.1 °, γ = 66.1 °
   Sr: 2 to 4 O at 2.31–3.05 Å, 3 to 5 As at 3.02–3.90 Å, 0 to 4 Zn at 3.20–3.94 Å
   Mn: 2 to 3 O at 1.94–2.10 Å, 1 to 2 As at 2.55–2.88 Å, 0 to 1 Zn at 2.86–3.29 Å
   Zn: 0 to 3 Zn at 2.38–2.97 Å, 2 to 4 As at 2.40–2.94 Å, 0 to 3 Sr at 3.20–3.94 Å, 0 to 2 O at 1.92–2.07 Å, 0 to 3 Mn at 2.86–3.29 Å
   As: 1 to 4 Zn at 2.40–2.94 Å, 0 to 2 Mn at 2.55–2.88 Å, 2 to 5 Sr at 3.02–3.90 Å, 0 to 1 As at 2.55–2.58 Å
   O: 1 to 2 Mn at 1.94–2.10 Å, 2 to 4 Sr at 2.31–3.05 Å, 0 to 1 Zn at 1.92–2.07 Å

b) P1, 899.0 Å³ per formula unit, relative energy 0.0 kcal/mol; a = 9.245 Å, b = 9.974 Å, c = 11.486 Å, α = 74.6 °, β = 70.7 °, γ = 65.5 °
   Sr: 2 to 4 O at 2.33–2.92 Å, 2 to 5 As at 2.96–3.91 Å, 0 to 4 Zn at 3.16–3.78 Å
   Mn: 2 to 3 O at 1.90–2.16 Å, 1 to 2 As at 2.62–2.93 Å, 0 to 1 Zn at 2.91–3.06 Å
   Zn: 0 to 2 Zn at 2.46–2.86 Å, 2 to 4 As at 2.39–2.86 Å, 0 to 3 Sr at 3.16–3.78 Å, 0 to 1 O at 1.94–2.04 Å, 0 to 2 Mn at 2.91–3.06 Å
   As: 1 to 4 Zn at 2.39–2.86 Å, 0 to 2 Mn at 2.62–2.93 Å, 3 to 4 Sr at 2.96–3.91 Å, 0 to 1 As at 2.43–2.53 Å
   O: 0 to 1 Zn at 1.94–2.04 Å, 1 to 2 Mn at 1.90–2.16 Å, 2 to 3 Sr at 2.33–2.92 Å


# Sr11Sb10 polymorphs (±3 kcal/mol)

A) Imm2, 701.1 Å³ per formula unit, energy above the lowest 0.0 kcal/mol; a = 12.651 Å, b = 17.960 Å, c = 12.344 Å
   Sr: 7 to 9 Sb at 3.08–3.89 Å, 8 to 10 Sr at 3.68–4.60 Å
   Sb: 7 to 9 Sr at 3.08–3.89 Å, 0 to 2 Sb at 2.75–3.00 Å

B) Immm, 701.0 Å³ per formula unit, energy above the lowest 0.2 kcal/mol; a = 12.340 Å, b = 12.626 Å, c = 17.997 Å
   Sr: 7 to 9 Sb at 3.09–3.87 Å, 8 to 10 Sr at 3.73–4.58 Å
   Sb: 7 to 9 Sr at 3.09–3.87 Å, 0 to 2 Sb at 2.73–3.27 Å


# Sr16Mn8O29 polymorphs (±8 kcal/mol)

A) P1, 723.0 Å³ per formula unit, energy above the lowest 0.0 kcal/mol; a = 6.804 Å, b = 10.203 Å, c = 10.755 Å, α = 90.1 °, β = 90.1 °, γ = 104.4 °
   Sr: 7 to 9 O at 2.42–2.85 Å
   Mn: 5 to 6 O at 1.84–2.02 Å
   O: 1 to 2 Mn at 1.84–2.02 Å, 4 to 5 Sr at 2.42–2.85 Å

B) P1, 800.8 Å³ per formula unit, energy above the lowest 261.4 kcal/mol; a = 9.104 Å, b = 9.194 Å, c = 9.964 Å, α = 80.1 °, β = 78.6 °, γ = 82.1 °
   Sr: 5 to 9 O at 2.27–3.36 Å
   Mn: 4 to 5 O at 1.76–2.11 Å
   O: 0 to 2 Mn at 1.76–2.11 Å, 2 to 6 Sr at 2.27–3.36 Å